Relaxed crystal structures (calculated, from a machine-learned potential, ±6 kJ/mol per atom)

### UNBr
Space group P4/nmm (No. 129), 6 atoms in the conventional cell, origin choice 2
Cell: a = 3.895 Å, c = 8.119 Å
U ×2 at 0.7500 0.7500 0.8587; neighbours 4 N at 2.26 Å, 4 Br at 3.22 Å
Br ×2 at 0.2500 0.2500 0.6539; neighbours 4 U at 3.22 Å
N ×2 at 0.7500 0.2500 0.0000; neighbours 4 U at 2.26 Å
Volume 61.6 Å³ per formula unit, formation energy -510 kJ/mol

---

### Ba2Cu4DyO8
Space group Cmmm (No. 65), 30 atoms in the conventional cell
Cell: a = 3.858 Å, b = 27.041 Å, c = 3.830 Å
Ba ×4 at 0.0000 0.3648 0.5000; neighbours 10 O at 2.73–2.96 Å
Dy ×2 at 0.0000 0.5000 0.5000; neighbours 8 O at 2.38 Å
Cu ×4 at 0.5000 0.4385 0.0000; neighbours 5 O at 1.93–2.26 Å
Cu ×4 at 0.5000 0.2870 0.0000; neighbours 4 O at 1.83–1.93 Å
O ×4 at 0.0000 0.2822 0.0000; neighbours 3 Cu at 1.87–1.93 Å, 2 Ba at 2.94 Å
O ×4 at 0.0000 0.4478 0.0000; neighbours 2 Cu at 1.95 Å, 2 Dy at 2.38 Å, 2 Ba at 2.95 Å
O ×4 at 0.5000 0.4478 0.5000; neighbours 2 Cu at 1.93 Å, 2 Dy at 2.39 Å, 2 Ba at 2.96 Å
O ×4 at 0.5000 0.3548 0.0000; neighbours 2 Cu at 1.83–2.26 Å, 4 Ba at 2.73 Å
Volume 199.8 Å³ per formula unit, formation energy -2812 kJ/mol

---

### Al2Ge2O7
Space group C2/c (No. 15), 44 atoms in the conventional cell
Cell: a = 7.116 Å, b = 7.715 Å, c = 9.679 Å, β = 110.56 °
Al ×8 at 0.3285 0.0766 0.0210; neighbours 5 O at 1.73–1.91 Å
Ge ×8 at 0.7414 0.7485 0.2945; neighbours 4 O at 1.70–1.76 Å
O ×8 at 0.2894 0.2725 0.1289; neighbours 1 Ge at 1.76 Å, 2 Al at 1.82–1.91 Å
O ×8 at 0.3990 0.0832 0.3973; neighbours 1 Ge at 1.76 Å, 2 Al at 1.82–1.90 Å
O ×4 at 0.5000 0.3325 0.7500; neighbours 2 Ge at 1.73 Å
O ×8 at 0.7876 0.0684 0.8983; neighbours 1 Ge at 1.70 Å, 1 Al at 1.73 Å
Volume 124.4 Å³ per formula unit, formation energy -2821 kJ/mol

---

### Tm2CuSb3
Space group Cm (No. 8), 12 atoms in the conventional cell
Cell: a = 16.743 Å, b = 4.227 Å, c = 4.326 Å, β = 92.43 °
Tm ×2 at 0.8361 0.0000 0.2519; neighbours 2 Cu at 3.01 Å, 7 Sb at 3.07–3.58 Å, 5 Tm at 4.23–4.41 Å
Tm ×2 at 0.5811 0.5000 0.6692; neighbours 2 Cu at 2.90–3.16 Å, 7 Sb at 3.04–3.52 Å, 5 Tm at 4.23–4.41 Å
Cu ×2 at 0.7079 0.5000 0.2314; neighbours 4 Sb at 2.56–2.59 Å, 4 Tm at 2.90–3.16 Å
Sb ×2 at 0.6230 0.0000 0.1577; neighbours 2 Cu at 2.56 Å, 1 Sb at 3.04 Å, 5 Tm at 3.05–3.58 Å
Sb ×2 at 0.7915 0.5000 0.7422; neighbours 2 Cu at 2.57–2.59 Å, 5 Tm at 3.11–3.52 Å, 1 Sb at 3.16 Å
Sb ×2 at 0.4610 0.0000 0.4477; neighbours 2 Sb at 3.04–3.16 Å, 4 Tm at 3.04–3.07 Å
Volume 153.0 Å³ per formula unit, formation energy -450 kJ/mol

---

### Na2PrO3
Space group C2/c (No. 15), 48 atoms in the conventional cell
Cell: a = 5.929 Å, b = 10.288 Å, c = 11.096 Å, β = 100.43 °
Na ×8 at 0.7361 0.0785 0.4997; neighbours 6 O at 2.43–2.61 Å
Na ×4 at 0.2500 0.2500 0.5000; neighbours 6 O at 2.37–2.59 Å
Na ×4 at 0.5000 0.0847 0.7500; neighbours 6 O at 2.46–2.47 Å
Pr ×4 at 0.5000 0.7506 0.7500; neighbours 6 O at 2.23–2.25 Å
Pr ×4 at 0.0000 0.9180 0.7500; neighbours 6 O at 2.23–2.25 Å
O ×8 at 0.6433 0.9027 0.6392; neighbours 2 Pr at 2.25 Å, 4 Na at 2.37–2.50 Å
O ×8 at 0.0998 0.0840 0.6419; neighbours 2 Pr at 2.23 Å, 4 Na at 2.43–2.60 Å
O ×8 at 0.1457 0.7666 0.6421; neighbours 2 Pr at 2.23 Å, 4 Na at 2.43–2.61 Å
Volume 83.2 Å³ per formula unit, formation energy -1457 kJ/mol

---

### NpSb3
Space group I4/mmm (No. 139), 8 atoms in the conventional cell
Cell: a = 4.404 Å, c = 10.457 Å
Np ×2 at 0.0000 0.0000 0.0000; neighbours 12 Sb at 3.11–3.42 Å, 4 Np at 4.40 Å
Sb ×4 at 0.0000 0.5000 0.2500; neighbours 4 Sb at 3.11 Å, 4 Np at 3.42 Å
Sb ×2 at 0.0000 0.0000 0.5000; neighbours 4 Np at 3.11 Å
Volume 101.4 Å³ per formula unit, formation energy -160 kJ/mol

---

### CeAs3
Space group Pm-3m (No. 221), 4 atoms in the conventional cell
Cell: a = 4.353 Å
Ce ×1 at 0.0000 0.0000 0.0000; neighbours 12 As at 3.08 Å, 6 Ce at 4.35 Å
As ×3 at 0.0000 0.5000 0.5000; neighbours 4 Ce at 3.08 Å
Volume 82.5 Å³ per formula unit, formation energy -279 kJ/mol

---

### Cr7FeO12
Space group P1 (No. 1), 80 atoms in the conventional cell
Cell: a = 8.306 Å, b = 10.244 Å, c = 10.455 Å, α = 78.00 °, β = 83.72 °, γ = 85.27 °
Cr: neighbours 4 to 6 O at 1.77–2.31 Å, 0 to 1 Fe at 2.64 Å, 0 to 2 Cr at 2.45–2.56 Å
Fe: neighbours 6 O at 1.87–2.48 Å, 0 to 1 Cr at 2.64 Å
O: neighbours 0 to 2 Fe at 1.87–2.48 Å, 2 to 5 Cr at 1.77–2.31 Å
Volume 215.8 Å³ per formula unit, formation energy -3708 kJ/mol


Relaxed crystal structures (±5 kJ/mol per atom)

Ti5Mn3
Space group P6_3/mcm (No. 193), 16 atoms in the conventional cell
Cell: a = 7.197 Å, c = 5.288 Å
Ti ×4 at 0.3333 0.6667 0.0000
Ti ×6 at 0.2363 0.0000 0.2500
Mn ×6 at 0.5965 0.0000 0.2500
Volume 118.6 Å³ per formula unit, formation energy 12 kJ/mol

ErOsGe2
Space group Pbam (No. 55), 48 atoms in the conventional cell
Cell: a = 9.514 Å, b = 10.532 Å, c = 8.267 Å
Er ×8 at 0.3233 0.9487 0.2491
Er ×4 at 0.3353 0.6765 0.0000
Ge ×8 at 0.3392 0.6788 0.3490
Ge ×4 at 0.0435 0.6172 0.5000
Ge ×4 at 0.0365 0.6166 0.0000
Ge ×4 at 0.1240 0.8994 0.5000
Ge ×4 at 0.1303 0.8966 0.0000
Os ×8 at 0.0855 0.7376 0.2503
Os ×4 at 0.0000 0.0000 0.2489
Volume 69.0 Å³ per formula unit, formation energy −232 kJ/mol